# Crystal structures (calculated, ±0.05 eV/atom)

### ErRu2Sn
Space group Fm-3m (No. 225), 16 atoms in the conventional cell
Cell: a = 6.496 Å
Er ×4 at 0.5000 0.0000 0.0000; neighbours 8 Ru at 2.81 Å, 6 Sn at 3.25 Å, 12 Er at 4.59 Å
Sn ×4 at 0.5000 0.0000 0.5000; neighbours 8 Ru at 2.81 Å, 6 Er at 3.25 Å
Ru ×8 at 0.7500 0.2500 0.7500; neighbours 4 Er at 2.81 Å, 4 Sn at 2.81 Å, 6 Ru at 3.25 Å
Volume 68.5 Å³ per formula unit, formation energy -0.457 eV/atom
Same arrangement of atoms: PaFe2Al, CeAg2Tl

---

### Ba3SrTa2O9
Space group P6_3/mmc (No. 194), 30 atoms in the conventional cell
Cell: a = 5.988 Å, c = 15.792 Å
Ba ×2 at 0.0000 0.0000 0.7500; neighbours 12 O at 2.94–3.00 Å
Ba ×4 at 0.6667 0.3333 0.3763; neighbours 9 O at 2.76–3.01 Å
Sr ×2 at 0.0000 0.0000 0.5000; neighbours 6 O at 2.41 Å
Ta ×4 at 0.6667 0.3333 0.6565; neighbours 6 O at 1.88–2.14 Å
O ×6 at 0.9656 0.4828 0.7500; neighbours 2 Ta at 2.14 Å, 4 Ba at 2.76–3.00 Å
O ×12 at 0.3445 0.1722 0.8978; neighbours 1 Ta at 1.88 Å, 1 Sr at 2.41 Å, 3 Ba at 2.94–3.01 Å
Volume 245.2 Å³ per formula unit, formation energy -3.308 eV/atom
Same arrangement of atoms: Ba3SrNb2O9

---

### Sr16Ru15O48
Space group P-1 (No. 2), 79 atoms in the conventional cell
Cell: a = 7.810 Å, b = 7.810 Å, c = 15.653 Å, α = 90.13 °, β = 90.09 °, γ = 90.37 °
Sr ×2 at 0.7385 0.7405 0.8741; neighbours 12 O at 2.47–3.21 Å
Sr ×2 at 0.7277 0.7612 0.3833; neighbours 12 O at 2.50–3.35 Å
Sr ×2 at 0.7424 0.2432 0.6163; neighbours 12 O at 2.49–3.16 Å
Sr ×2 at 0.7605 0.2658 0.1267; neighbours 12 O at 2.49–3.19 Å
Sr ×2 at 0.2596 0.7612 0.1248; neighbours 12 O at 2.46–3.22 Å
Sr ×2 at 0.2696 0.7722 0.6170; neighbours 12 O at 2.52–3.35 Å
Sr ×2 at 0.2361 0.2382 0.8747; neighbours 12 O at 2.47–3.17 Å
Sr ×2 at 0.2589 0.2311 0.3830; neighbours 12 O at 2.48–3.35 Å
Ru ×1 at 0.0000 0.0000 0.0000; neighbours 6 O at 1.98 Å
Ru ×1 at 0.0000 0.0000 0.5000; neighbours 6 O at 1.87–2.00 Å
Ru ×2 at 0.9997 0.0019 0.2508; neighbours 6 O at 1.95–1.99 Å
Ru ×1 at 0.5000 0.0000 0.0000; neighbours 6 O at 1.94–1.98 Å
Ru ×2 at 0.5000 1.0000 0.2494; neighbours 6 O at 1.83–2.00 Å
Ru ×2 at 0.0000 0.5027 0.2539; neighbours 6 O at 1.96–2.02 Å
Ru ×1 at 0.0000 0.5000 0.5000; neighbours 6 O at 1.96–1.99 Å
Ru ×1 at 0.0000 0.5000 0.0000; neighbours 6 O at 1.98–2.00 Å
Ru ×2 at 0.4996 0.4988 0.7492; neighbours 6 O at 1.96–1.99 Å
Ru ×1 at 0.5000 0.5000 0.0000; neighbours 6 O at 1.98 Å
Ru ×1 at 0.5000 0.5000 0.5000; neighbours 6 O at 1.87–2.00 Å
O ×2 at 0.0119 0.7474 0.5202; neighbours 2 Ru at 1.96–2.00 Å, 4 Sr at 2.52–3.09 Å
O ×2 at 0.0325 0.7517 0.2333; neighbours 2 Ru at 1.99 Å, 4 Sr at 2.46–3.35 Å
O ×2 at 0.0363 0.7479 0.7326; neighbours 2 Ru at 1.99 Å, 4 Sr at 2.58–3.21 Å
O ×2 at 0.0299 0.7500 0.0144; neighbours 2 Ru at 1.98 Å, 4 Sr at 2.49–3.16 Å
O ×2 at 0.0246 0.9694 0.8745; neighbours 2 Ru at 1.98 Å, 4 Sr at 2.50–3.07 Å
O ×2 at 0.0207 0.9671 0.3740; neighbours 2 Ru at 1.95–2.00 Å, 4 Sr at 2.49–3.06 Å
O ×2 at 0.7507 0.9652 0.7625; neighbours 2 Ru at 1.98 Å, 4 Sr at 2.48–3.16 Å
O ×2 at 0.7499 0.9683 0.9870; neighbours 2 Ru at 1.98 Å, 4 Sr at 2.51–3.19 Å
O ×2 at 0.7508 0.9645 0.2594; neighbours 2 Ru at 1.97–1.99 Å, 4 Sr at 2.51–3.14 Å
O ×2 at 0.2496 0.4652 0.2675; neighbours 2 Ru at 1.98 Å, 4 Sr at 2.57–3.22 Å
O ×2 at 0.7611 0.9911 0.4938; neighbours 1 Ru at 1.87 Å, 4 Sr at 2.50–2.75 Å
O ×2 at 0.2474 0.4903 0.4812; neighbours 2 Ru at 1.96–1.99 Å, 4 Sr at 2.54–3.06 Å
O ×2 at 0.2497 0.4669 0.7665; neighbours 2 Ru at 1.98 Å, 4 Sr at 2.47–3.35 Å
O ×2 at 0.2497 0.4695 0.9853; neighbours 2 Ru at 1.98 Å, 4 Sr at 2.50–3.15 Å
O ×2 at 0.5219 0.9756 0.1228; neighbours 2 Ru at 1.94–2.00 Å, 4 Sr at 2.53–3.02 Å
O ×2 at 0.0270 0.4704 0.1263; neighbours 2 Ru at 2.00–2.02 Å, 4 Sr at 2.47–3.08 Å
O ×2 at 0.5151 0.9884 0.6344; neighbours 1 Ru at 1.83 Å, 4 Sr at 2.48–2.75 Å
O ×2 at 0.0318 0.4549 0.6238; neighbours 2 Ru at 1.96–1.99 Å, 4 Sr at 2.54–3.35 Å
O ×2 at 0.5369 0.2515 0.7408; neighbours 2 Ru at 1.96–1.99 Å, 4 Sr at 2.53–3.15 Å
O ×2 at 0.5321 0.2503 0.0130; neighbours 2 Ru at 1.98 Å, 4 Sr at 2.52–3.17 Å
O ×2 at 0.5067 0.2610 0.5051; neighbours 1 Ru at 1.87 Å, 4 Sr at 2.54–2.73 Å
O ×2 at 0.5332 0.2507 0.2381; neighbours 2 Ru at 1.98 Å, 4 Sr at 2.49–3.13 Å
O ×2 at 0.5377 0.4841 0.3741; neighbours 2 Ru at 1.96–2.00 Å, 4 Sr at 2.52–3.07 Å
O ×2 at 0.5318 0.4797 0.8746; neighbours 2 Ru at 1.98 Å, 4 Sr at 2.50–3.04 Å
Volume 954.7 Å³ per formula unit, formation energy -1.973 eV/atom

---

### Na3YZrSi2SO12
Space group P1 (No. 1), 40 atoms in the conventional cell
Cell: a = 9.112 Å, b = 9.137 Å, c = 9.186 Å, α = 90.75 °, β = 119.13 °, γ = 119.77 °
Na ×1 at 0.4793 0.7440 0.6031; neighbours 7 O at 2.28–2.98 Å
Na ×1 at 0.1183 0.4037 0.8710; neighbours 7 O at 2.41–2.98 Å
Na ×1 at 0.8249 0.6258 0.0938; neighbours 6 O at 2.27–2.78 Å
Na ×1 at 0.5288 0.2492 0.4128; neighbours 8 O at 2.30–2.99 Å
Na ×1 at 0.1377 0.7102 0.6618; neighbours 5 O at 2.33–2.49 Å
Na ×1 at 0.0467 0.0577 0.0886; neighbours 5 O at 2.38–2.75 Å
Y ×1 at 0.6878 0.6382 0.3475; neighbours 7 O at 2.13–3.09 Å
Y ×1 at 0.6883 0.1335 0.8442; neighbours 6 O at 2.18–2.39 Å
Zr ×1 at 0.2927 0.3541 0.6336; neighbours 6 O at 1.98–2.37 Å
Zr ×1 at 0.2948 0.8328 0.1445; neighbours 6 O at 1.98–2.33 Å
Si ×1 at 0.5078 0.7448 0.9481; neighbours 4 O at 1.58–1.66 Å
Si ×1 at 0.2282 0.4437 0.2552; neighbours 4 O at 1.60–1.67 Å
Si ×1 at 0.7949 0.5329 0.7572; neighbours 4 O at 1.60–1.65 Å
Si ×1 at 0.2036 0.9387 0.4508; neighbours 4 O at 1.60–1.65 Å
S ×1 at 0.7945 0.0597 0.5262; neighbours 4 O at 1.45–1.48 Å
S ×1 at 0.4504 0.2291 0.0200; neighbours 4 O at 1.46–1.48 Å
O ×1 at 0.6030 0.6716 0.0963; neighbours 1 Si at 1.58 Å, 1 Y at 2.13 Å, 1 Na at 2.27 Å
O ×1 at 0.3910 0.4032 0.2838; neighbours 1 Si at 1.60 Å, 1 Y at 2.22 Å, 2 Na at 2.30–2.75 Å
O ×1 at 0.8009 0.9185 0.4633; neighbours 1 S at 1.45 Å, 1 Y at 2.23 Å
O ×1 at 0.7665 0.3443 0.7267; neighbours 1 Si at 1.61 Å, 1 Y at 2.20 Å, 2 Na at 2.40–2.54 Å
O ×1 at 0.3842 0.9320 0.6085; neighbours 1 Si at 1.61 Å, 1 Y at 2.18 Å, 2 Na at 2.28–2.44 Å
O ×1 at 0.5356 0.1764 0.9484; neighbours 1 S at 1.46 Å, 1 Y at 2.20 Å
O ×1 at 0.3207 0.2758 0.8867; neighbours 1 S at 1.48 Å, 1 Zr at 2.37 Å, 1 Na at 2.58 Å
O ×1 at 0.5979 0.5033 0.7518; neighbours 1 Si at 1.65 Å, 1 Zr at 2.01 Å, 2 Na at 2.58–2.98 Å
O ×1 at 0.2328 0.1266 0.5160; neighbours 1 Si at 1.65 Å, 1 Zr at 2.01 Å, 1 Na at 2.99 Å
O ×1 at 0.3252 0.6560 0.2623; neighbours 1 Si at 1.67 Å, 1 Zr at 2.01 Å, 1 Na at 2.64 Å, 1 Y at 3.09 Å
O ×1 at 0.6146 0.0508 0.3827; neighbours 1 S at 1.48 Å, 1 Zr at 2.27 Å, 1 Na at 2.36 Å
O ×1 at 0.3805 0.8022 0.9879; neighbours 1 Si at 1.66 Å, 1 Zr at 2.01 Å, 2 Na at 2.49–2.98 Å
O ×1 at 0.6228 0.3807 0.1849; neighbours 1 S at 1.47 Å, 1 Y at 2.40 Å, 2 Na at 2.56–2.71 Å
O ×1 at 0.8238 0.6153 0.6134; neighbours 1 Si at 1.60 Å, 1 Y at 2.21 Å, 2 Na at 2.33–2.81 Å
O ×1 at 0.9899 0.7595 0.3950; neighbours 1 Si at 1.60 Å, 1 Y at 2.19 Å, 2 Na at 2.33 Å
O ×1 at 0.0156 0.3070 0.0678; neighbours 1 Si at 1.60 Å, 1 Y at 2.21 Å, 2 Na at 2.41–2.43 Å
O ×1 at 0.7835 0.0408 0.6799; neighbours 1 S at 1.47 Å, 1 Y at 2.39 Å, 2 Na at 2.47–2.82 Å
O ×1 at 0.6761 0.9030 0.9252; neighbours 1 Si at 1.61 Å, 1 Y at 2.21 Å, 2 Na at 2.43–2.49 Å
O ×1 at 0.3254 0.5759 0.7598; neighbours 1 Si at 1.65 Å, 1 Zr at 2.13 Å, 3 Na at 2.42–2.51 Å
O ×1 at 0.2144 0.4345 0.4256; neighbours 1 Si at 1.63 Å, 1 Zr at 1.98 Å, 1 Na at 2.40 Å
O ×1 at 0.9809 0.2357 0.5800; neighbours 1 S at 1.47 Å, 1 Zr at 2.25 Å, 1 Na at 2.41 Å
O ×1 at 0.9964 0.6690 0.9592; neighbours 1 Si at 1.65 Å, 1 Zr at 1.98 Å, 1 Na at 2.32 Å
O ×1 at 0.2181 0.9411 0.2785; neighbours 1 Si at 1.65 Å, 1 Zr at 2.12 Å, 3 Na at 2.38–2.78 Å
O ×1 at 0.3217 0.0789 0.0580; neighbours 1 S at 1.48 Å, 1 Zr at 2.33 Å, 2 Na at 2.57–2.75 Å
Volume 273.1 Å³ per formula unit, formation energy -2.859 eV/atom

---

# ErRu3 polymorphs (±3 kJ/mol)

a) I4/mmm, 63.5 Å³ per formula unit, relative energy 4.0 kJ/mol; a = 3.994 Å, c = 7.956 Å
   Er (0.500, 0.500, 0.500): 14 Ru at 2.82–3.98 Å, 4 Er at 3.99 Å
   Ru (0.500, 0.000, 0.750): 4 Er at 2.82 Å, 8 Ru at 2.82 Å
   Ru (0.500, 0.500, 0.000): 8 Ru at 2.82 Å, 6 Er at 2.82–3.98 Å
b) Pm-3m, 63.5 Å³ per formula unit, relative energy 0.0 kJ/mol; a = 3.989 Å
   Er (0.500, 0.500, 0.500): 12 Ru at 2.82 Å, 6 Er at 3.99 Å
   Ru (0.500, 0.000, 0.000): 4 Er at 2.82 Å, 8 Ru at 2.82 Å

---

# Lowest-energy products of mixtures of solids, 0 K

Er2S3 + 3 Sr = 2 Er + 3 SrS   −68 ± 6 kcal/mol
3 PbI2 + 2 Nd = 3 Pb + 2 NdI3   −159 ± 5 kcal/mol
3 SnCl4 + 4 Dy = 3 Sn + 4 DyCl3   −576 ± 9 kcal/mol
XeF2 + TlF3: no products of lower energy found

---

# ErS2 polymorphs (±0.5 kcal/mol)

A) P4/nmm, 56.6 Å³ per formula unit, relative energy 5.0 kcal/mol; a = 3.814 Å, c = 7.786 Å; origin choice 2
   Er (0.250, 0.250, 0.727): 9 S at 2.79–2.86 Å
   S (0.250, 0.250, 0.368): 5 Er at 2.79 Å
   S (0.250, 0.750, 0.000): 4 Er at 2.86 Å

B) P2_1/c, 57.9 Å³ per formula unit, relative energy 0.0 kcal/mol; a = 7.751 Å, b = 3.855 Å, c = 7.751 Å, β = 90.1 °
   Er (0.275, 0.711, 0.630): 9 S at 2.73–2.99 Å
   S (0.631, 0.738, 0.625): 5 Er at 2.73–2.99 Å
   S (0.004, 0.164, 0.611): 1 S at 2.14 Å, 4 Er at 2.74–2.98 Å

C) P1, 67.3 Å³ per formula unit, relative energy 10.1 kcal/mol; a = 4.878 Å, b = 5.267 Å, c = 5.451 Å, α = 103.1 °, β = 93.3 °, γ = 97.8 °
   Er (0.451, 0.756, 0.163): 7 S at 2.68–2.91 Å
   Er (0.944, 0.425, 0.521): 7 S at 2.64–2.94 Å
   S (0.474, 0.618, 0.649): 4 Er at 2.64–2.90 Å
   S (0.027, 0.295, 0.980): 1 S at 2.09 Å, 3 Er at 2.76–2.94 Å
   S (0.987, 0.894, 0.358): 4 Er at 2.68–2.80 Å
   S (0.618, 0.262, 0.080): 1 S at 2.09 Å, 3 Er at 2.70–2.83 Å

---

# Lowest-energy products of mixtures of solids, 0 K

Er2S3 + Mn: no products of lower energy found
2 Lu2S3 + 3 Cs ⟶ Lu + 3 CsLuS2   -2.24 ± 0.4 eV
SrF2 + PbF4: no products of lower energy found

---

Er2S3 + 2 Tb → Er + ErS + 2 TbS   -40 ± 6 kcal/mol
AcCl3 + Co: no products of lower energy found
ZrBr4 + Tl → TlBr + ZrBr3   -17 ± 3 kcal/mol
ScN + Y: no products of lower energy found
3 Ag2O + 2 Rh → 6 Ag + Rh2O3   -74 ± 5 kcal/mol
ScF3 + VF5: no products of lower energy found

---

Er2S3 + 2 Pr -> Er + ErS + 2 PrS   −192 ± 20 kJ/mol
3 CdBr2 + 2 La -> 3 Cd + 2 LaBr3   −854 ± 20 kJ/mol
HfBr4 + OsBr4: no products of lower energy found
US3 + 2 La2S3 -> 2 LaS2 + La2US5   −69 ± 30 kJ/mol

---

Er2S3 + Pt: no products of lower energy found
HoCl3 + Au: no products of lower energy found
2 AcN + 3 Be -> 2 Ac + Be3N2   -1.56 ± 0.6 eV
Bi2O3 + 2 Al -> 2 Bi + Al2O3   -11.54 ± 0.14 eV
LuF3 + Ho -> Lu + HoF3   -0.21 ± 0.1 eV
Bi2O3 + Ag: no products of lower energy found
HfSe2 + RuSe2: no products of lower energy found
MgI2 + LaI3: no products of lower energy found
VCl5 + ScCl3: no products of lower energy found
2 PBr3 + 3 Ba -> 2 P + 3 BaBr2   -19.96 ± 0.2 eV